# Reactions of Tm2O3 with oxides of the pnictogens (computed, machine-learned potential, ±2 kcal/mol)

- P: reaction P2O5 + Tm2O3 -> 2 TmPO4, energy per formula unit of product -63 kcal/mol
- As: reaction As2O5 + Tm2O3 -> 2 TmAsO4, energy per formula unit of product -43 kcal/mol
- Sb: reaction Sb2O5 + Tm2O3 -> 2 TmSbO4, energy per formula unit of product -28 kcal/mol


# Relaxed crystal structures (±0.7 kcal/mol per atom)

### Na3LaTi3Si3S3O24
Space group P1 (No. 1), 111 atoms in the conventional cell
Cell: a = 8.761 Å, b = 8.776 Å, c = 22.315 Å, α = 88.30 °, β = 88.53 °, γ = 60.11 °
Na: neighbours 4 to 8 O at 2.26–3.03 Å
La: neighbours 7 to 8 O at 2.22–2.97 Å
Ti: neighbours 5 to 6 O at 1.76–2.49 Å
Si: neighbours 4 O at 1.58–1.70 Å
S: neighbours 4 O at 1.44–1.51 Å
O: neighbours 0 to 1 S at 1.44–1.51 Å, 0 to 2 La at 2.22–2.97 Å, 0 to 2 Na at 2.26–3.03 Å, 0 to 1 Si at 1.58–1.70 Å, 0 to 1 Ti at 1.76–2.49 Å
Volume 495.6 Å³ per formula unit, formation energy −2211 kcal/mol

### Ba2Nb5O9
Space group P4/mmm (No. 123), 16 atoms in the conventional cell
Cell: a = 4.160 Å, c = 12.163 Å
Ba ×2; neighbours 12 O at 2.84–2.94 Å
Nb ×1; neighbours 6 O at 1.95–2.08 Å
Nb ×2; neighbours 5 O at 2.08–2.15 Å, 4 Nb at 2.87 Å
Nb ×2; neighbours 4 O at 2.08–2.11 Å, 4 Nb at 2.87 Å
O ×2; neighbours 2 Nb at 2.08 Å, 4 Ba at 2.92 Å
O ×2; neighbours 2 Nb at 1.95–2.15 Å, 4 Ba at 2.94 Å
O ×4; neighbours 3 Nb at 2.08–2.11 Å, 2 Ba at 2.84 Å
O ×1; neighbours 4 Nb at 2.08 Å
Volume 210.5 Å³ per formula unit, formation energy −1041 kcal/mol
Same arrangement of atoms: Eu2Nb5O9

### Li2CrTi3O8
Space group P6_3mc (No. 186), 28 atoms in the conventional cell
Cell: a = 5.839 Å, c = 9.472 Å
Li ×2; neighbours 4 O at 1.96–1.97 Å
Li ×2; neighbours 4 O at 1.73–1.94 Å
Ti ×6; neighbours 6 O at 1.95–1.99 Å, 2 Ti at 2.88 Å
Cr ×2; neighbours 6 O at 2.01–2.04 Å
O ×6; neighbours 1 Li at 1.94 Å, 2 Ti at 1.99 Å, 1 Cr at 2.04 Å
O ×6; neighbours 1 Li at 1.96 Å, 2 Ti at 1.98 Å, 1 Cr at 2.01 Å
O ×2; neighbours 3 Ti at 1.97 Å, 1 Li at 1.97 Å
O ×2; neighbours 1 Li at 1.73 Å, 3 Ti at 1.95 Å
Volume 139.9 Å³ per formula unit, formation energy −936 kcal/mol
Same arrangement of atoms: Li2NiMn3O8, Li2CoMn3O8, Li2Ti3SnO8, Li2Ti3NbO8


# Reactions of Cr2O3 with oxides of the alkaline earth metals (±0.12 eV)

element,reaction,energy per formula unit of product (eV),change in volume (%)
Be,BeO + Cr2O3 → BeCr2O4,-0.09,1.8
Mg,MgO + Cr2O3 → MgCr2O4,-0.39,8.4
Ca,CaO + Cr2O3 → CaCr2O4,-0.57,-5.9
Sr,SrO + Cr2O3 → SrCr2O4,-0.67,6.0
Ba,BaO + Cr2O3 → BaCr2O4,-0.75,3.7


# Reactions of Li2O with oxides of group 6 (±16 kJ/mol)

Cr: reaction CrO3 + 2 Li2O → Li4CrO5; energy per formula unit of product -172 kJ/mol. Mo: reaction MoO3 + 2 Li2O → Li4MoO5; energy per formula unit of product -245 kJ/mol. W: reaction WO3 + 2 Li2O → Li4WO5; energy per formula unit of product -266 kJ/mol.


# Relaxed crystal structures (±0.05 eV/atom)

AlFe3Si3O12
Space group Ia-3 (No. 206), 152 atoms in the conventional cell
Cell: a = 11.307 Å
Al ×8 at 0.5000 0.0000 0.5000; neighbours 6 O at 1.86 Å
Fe ×24 at 0.7500 0.1359 0.5000; neighbours 8 O at 2.06–2.28 Å
Si ×24 at 0.5000 0.2500 0.6251; neighbours 4 O at 1.62–1.64 Å
O ×48 at 0.9483 0.6531 0.5301; neighbours 1 Si at 1.64 Å, 1 Al at 1.86 Å, 2 Fe at 2.25–2.28 Å
O ×48 at 0.4150 0.1822 0.7182; neighbours 1 Si at 1.62 Å, 2 Fe at 2.06–2.17 Å
Volume 180.7 Å³ per formula unit, formation energy -2.394 eV/atom

---

C5H14N2O2
Space group P2_1/c (No. 14), 92 atoms in the conventional cell
Cell: a = 7.272 Å, b = 9.082 Å, c = 10.902 Å, β = 95.78 °
H ×4 at 0.0261 0.7154 0.9399; neighbours 1 C at 1.09 Å
H ×4 at 0.1743 0.7273 0.8203; neighbours 1 C at 1.09 Å
H ×4 at 0.3544 0.1118 0.3374; neighbours 1 C at 1.09 Å
H ×4 at 0.0895 0.4504 0.3606; neighbours 1 C at 1.09 Å
H ×4 at 0.3625 0.5925 0.4399; neighbours 1 C at 1.09 Å
H ×4 at 0.5354 0.3596 0.4087; neighbours 1 C at 1.09 Å
H ×4 at 0.5737 0.1489 0.5358; neighbours 1 N at 1.04 Å
H ×4 at 0.1290 0.9470 0.3889; neighbours 1 C at 1.09 Å
H ×4 at 0.2103 0.3139 0.4557; neighbours 1 C at 1.09 Å
H ×4 at 0.5802 0.6577 0.3099; neighbours 1 C at 1.08 Å
H ×4 at 0.2852 0.6357 0.0784; neighbours 1 N at 1.06 Å
H ×4 at 0.1890 0.3985 0.7069; neighbours 1 C at 1.10 Å
H ×4 at 0.9789 0.7617 0.1497; neighbours 1 C at 1.10 Å
H ×4 at 0.2234 0.6047 0.5641; neighbours 1 C at 1.09 Å
C ×4 at 0.7146 0.9221 0.3174; neighbours 2 O at 1.26 Å, 1 N at 1.38 Å
C ×4 at 0.6571 0.1503 0.9750; neighbours 3 H at 1.09 Å, 1 N at 1.47 Å
C ×4 at 0.3087 0.3366 0.7491; neighbours 3 H at 1.08 Å, 1 N at 1.45 Å
C ×4 at 0.1489 0.6702 0.9047; neighbours 3 H at 1.09 Å, 1 N at 1.48 Å
C ×4 at 0.1385 0.1626 0.8648; neighbours 3 H at 1.09 Å, 1 N at 1.45 Å
N ×4 at 0.2612 0.1846 0.7698; neighbours 3 C at 1.38–1.45 Å
N ×4 at 0.3090 0.8072 0.4971; neighbours 2 H at 1.04–1.06 Å, 2 C at 1.47 Å
O ×4 at 0.7727 0.0511 0.2980; neighbours 1 C at 1.27 Å
O ×4 at 0.6348 0.6143 0.9107; neighbours 1 C at 1.26 Å
Volume 179.1 Å³ per formula unit, formation energy -0.356 eV/atom


# Reactions of Cs2O with oxides of group 4 (±10 kJ/mol)

element: Ti, Zr, Hf
reaction: TiO2 + Cs2O = Cs2TiO3, ZrO2 + Cs2O = Cs2ZrO3, HfO2 + Cs2O = Cs2HfO3
reaction energy per formula unit formed (kJ/mol): -234, -141, -140


# Reactions of Ag2O with oxides of group 3 (±6 kJ/mol)

element: Sc, Y, La
reaction: Sc2O3 + Ag2O ⟶ 2 AgScO2, Y2O3 + Ag2O ⟶ 2 AgYO2, La2O3 + Ag2O ⟶ 2 AgLaO2
reaction energy per formula unit formed (kJ/mol): -14, -5, -5


# Reactions of SeO2 with oxides of group 12 (±14 kJ/mol)

| element | reaction | reaction energy per formula unit formed (kJ/mol) |
| --- | --- | --- |
| Zn | ZnO + SeO2 → ZnSeO3 | −68 |
| Cd | CdO + SeO2 → CdSeO3 | −104 |
| Hg | HgO + SeO2 → HgSeO3 | −60 |